## Crystal structure (calculated, ±0.7 kcal/mol per atom)

### Cu5GdSe4
Space group C2/m (No. 12), 20 atoms in the conventional cell
Cell: a = 14.733 Å, b = 4.010 Å, c = 6.916 Å, β = 116.71 °
Gd ×2 at 0.5000 0.0000 0.0000
Cu ×2 at 0.0000 0.0000 0.5000
Cu ×4 at 0.3067 0.5000 0.6372
Cu ×4 at 0.3115 0.0000 0.1493
Se ×4 at 0.1253 0.0000 0.9552
Se ×4 at 0.1164 0.5000 0.4577
Volume 182.5 Å³ per formula unit, formation energy -156 kcal/mol

* * *

## Crystal structures

### CuGdSe2
Space group P2_1/c (No. 14), 16 atoms in the conventional cell
Cell: a = 6.602 Å, b = 7.302 Å, c = 7.010 Å, β = 96.93 °
Gd ×4 at 0.1956 0.0453 0.8023; neighbours 7 Se at 2.88–3.09 Å
Cu ×4 at 0.5754 0.1599 0.5487; neighbours 4 Se at 2.43–2.56 Å
Se ×4 at 0.6006 0.6097 0.2827; neighbours 3 Cu at 2.43–2.56 Å, 3 Gd at 2.92–3.09 Å
Se ×4 at 0.9262 0.2244 0.5007; neighbours 1 Cu at 2.43 Å, 4 Gd at 2.88–2.94 Å
Volume 83.9 Å³ per formula unit, formation energy -136 kcal/mol

### CuGd3SiSe7
Space group P6_3 (No. 173), 24 atoms in the conventional cell
Cell: a = 10.337 Å, c = 5.905 Å
Gd ×6 at 0.7725 0.1284 0.2348; neighbours 8 Se at 2.89–3.17 Å
Cu ×2 at 0.0000 0.0000 0.2030; neighbours 3 Se at 2.36 Å
Si ×2 at 0.3333 0.6667 0.3235; neighbours 4 Se at 2.23–2.28 Å
Se ×6 at 0.5821 0.4799 0.9756; neighbours 1 Si at 2.28 Å, 3 Gd at 2.92–3.11 Å
Se ×2 at 0.3333 0.6667 0.9453; neighbours 1 Si at 2.23 Å, 3 Gd at 3.09 Å
Se ×6 at 0.1661 0.9057 0.2184; neighbours 1 Cu at 2.36 Å, 4 Gd at 2.89–3.17 Å
Volume 273.2 Å³ per formula unit, formation energy -433 kcal/mol
Same arrangement of atoms: CuY3SiS7, AgLa3SiS7, CuHo3SiS7, AgCe3SiSe7